Lowest-energy products of mixtures of solids, 0 K (computed, from a machine-learned potential)

HoF3 + IrF3: no products of lower energy found
2 Sm2O3 + PdO -> PdSm4O7   −0.26 ± 0.2 eV
OsCl4 + 2 Ni -> Os + 2 NiCl2   −3.98 ± 0.14 eV
3 PdBr2 + 2 Dy -> 3 Pd + 2 DyBr3   −12.82 ± 0.2 eV
2 CuTe + 3 Tl2Te -> Tl5Te3 + Cu2TlTe2   −0.36 ± 0.4 eV
ZnBr2 + 2 Tl -> Zn + 2 TlBr   −0.10 ± 0.1 eV

---

Gd2Te3 + MgTe: no products of lower energy found

Sm2Se3 + HfSe2: no products of lower energy found

---

3 PtF4 + 4 Lu = 3 Pt + 4 LuF3   -50.98 ± 0.4 eV
ThS2 + Y2S3: no products of lower energy found
PrF3 + Hg: no products of lower energy found
XeF6 + 2 Pr = Xe + 2 PrF3   -31.76 ± 0.18 eV
YbCl3 + W: no products of lower energy found
RbBr + Sn: no products of lower energy found
AgF + WF6: no products of lower energy found
2 NaBr + Ba = 2 Na + BaBr2   -0.39 ± 0.1 eV

---

2 GaF3 + 3 Mn -> 2 Ga + 3 MnF2   -325 ± 20 kJ/mol
Tm2S3 + 6 Li -> 2 Tm + 3 Li2S   -200 ± 40 kJ/mol
WO3 + Tc: no products of lower energy found

---

3 Tm2Te3 + 2 U → 6 TmTe + U2Te3   -0.39 ± 0.7 eV
LaCl3 + GdCl3: no products of lower energy found

---

BaCl2 + ZrCl4: no products of lower energy found
2 ScBr3 + 2 Dy ⟶ Sc + 2 DyBr2 + ScBr2   -187 ± 19 kJ/mol